Crystal structure (calculated, ±3 kJ/mol per atom)

### Na7CaY3Si3S3O24
Space group P1 (No. 1), 123 atoms in the conventional cell
Cell: a = 9.128 Å, b = 9.144 Å, c = 22.056 Å, α = 89.43 °, β = 89.38 °, γ = 60.61 °
Na: neighbours 5 to 8 O at 2.17–3.05 Å
Ca: neighbours 6 to 8 O at 2.20–2.82 Å
Y: neighbours 6 to 8 O at 2.08–2.78 Å
Si: neighbours 4 O at 1.60–1.67 Å
S: neighbours 4 O at 1.45–1.50 Å
O: neighbours 0 to 1 S at 1.45–1.50 Å, 0 to 1 Ca at 2.20–2.82 Å, 0 to 3 Na at 2.17–3.05 Å, 0 to 1 Si at 1.60–1.67 Å, 0 to 2 Y at 2.08–2.78 Å
Volume 534.6 Å³ per formula unit, formation energy -10698 kJ/mol